# Relaxed crystal structure (calculated, machine-learned potential, ±3 kJ/mol per atom)

### RbAgO2
Space group C2/c (No. 15), 16 atoms in the conventional cell
Cell: a = 6.911 Å, b = 9.000 Å, c = 5.779 Å, β = 108.24 °
Rb ×4; neighbours 6 O at 2.82–3.07 Å
Ag ×4; neighbours 4 O at 2.00 Å
O ×8; neighbours 2 Ag at 2.00 Å, 3 Rb at 2.82–3.07 Å
Volume 85.4 Å³ per formula unit, formation energy -271 kJ/mol